# Relaxed crystal structure (computed, from a machine-learned potential, ±0.7 kcal/mol per atom)

### BaXe5Sb2F22
Space group Fmmm (No. 69), 120 atoms in the conventional cell
Cell: a = 12.002 Å, b = 13.612 Å, c = 13.689 Å
Ba ×4 at 0.0000 0.5000 0.5000; neighbours 12 F at 2.73–2.96 Å
Sb ×8 at 0.2500 0.0000 0.7500; neighbours 6 F at 1.88 Å
Xe ×8 at 0.5000 0.2500 0.7500; neighbours 2 F at 2.00 Å
Xe ×4 at 0.0000 0.0000 0.5000; neighbours 2 F at 1.99 Å
Xe ×8 at 0.7500 0.7500 0.0000; neighbours 2 F at 2.00 Å
F ×32 at 0.8160 0.9024 0.6725; neighbours 1 Sb at 1.88 Å
F ×16 at 0.1220 0.0000 0.8297; neighbours 1 Sb at 1.88 Å, 1 Ba at 2.75 Å
F ×16 at 0.8130 0.8859 0.0000; neighbours 1 Xe at 2.00 Å, 1 Ba at 2.73 Å
F ×16 at 0.5000 0.3205 0.8784; neighbours 1 Xe at 2.00 Å, 1 Ba at 2.96 Å
F ×8 at 0.5000 0.8537 0.0000; neighbours 1 Xe at 1.99 Å
Volume 559.1 Å³ per formula unit, formation energy -1174 kcal/mol